Crystal structures (computed, ±0.05 eV per atom)

CuAuSe4
Space group P2_1/m (No. 11), 12 atoms in the conventional cell
Cell: a = 4.304 Å, b = 7.405 Å, c = 8.054 Å, β = 93.03 °
Cu ×2 at 0.5333 0.7500 0.1566
Au ×2 at 0.0000 0.5000 0.5000
Se ×4 at 0.9178 0.0012 0.1940
Se ×2 at 0.5732 0.2500 0.1391
Se ×2 at 0.6414 0.2500 0.5628
Volume 128.1 Å³ per formula unit, formation energy -0.64 eV per formula unit

Cu3AuSn
Space group P2_13 (No. 198), 20 atoms in the conventional cell
Cell: a = 6.752 Å
Cu ×12 at 0.0807 0.8738 0.6718
Sn ×4 at 0.7758 0.2758 0.2242
Au ×4 at 0.4691 0.9691 0.5309
Volume 76.9 Å³ per formula unit, formation energy 0.24 eV per formula unit

CuAuSn
Space group I4/mmm (No. 139), 12 atoms in the conventional cell
Cell: a = 4.035 Å, c = 12.920 Å
Cu ×4 at 0.5000 0.0000 0.0000
Sn ×4 at 0.0000 0.0000 0.6576
Au ×4 at 0.0000 0.0000 0.8679
Volume 52.6 Å³ per formula unit, formation energy -0.35 eV per formula unit

Crystal structure (±1.2 kcal/mol per atom)

TbCu4Au
Space group F-43m (No. 216), 24 atoms in the conventional cell
Cell: a = 7.073 Å
Tb ×4 at 0.0000 0.5000 0.5000; neighbours 12 Cu at 2.93 Å, 4 Au at 3.06 Å
Cu ×16 at 0.8760 0.8760 0.6240; neighbours 6 Cu at 2.48–2.52 Å, 3 Au at 2.93 Å, 3 Tb at 2.93 Å
Au ×4 at 0.7500 0.2500 0.7500; neighbours 12 Cu at 2.93 Å, 4 Tb at 3.06 Å
Volume 88.5 Å³ per formula unit, formation energy -47 kcal/mol